Mixtures of solids and their lowest-energy products at 0 K (calculated, machine-learned potential)

CdBr2 + NaBr: no products of lower energy found
IrS2 + Ag2S: no products of lower energy found
CeN + Sr: no products of lower energy found
TcBr4 + 2 Ba → Tc + 2 BaBr2   -13.33 ± 0.14 eV
3 Ta2O5 + 10 Sc → 6 Ta + 5 Sc2O3   -35.19 ± 0.6 eV
SiF4 + SrF2: no products of lower energy found

* * *

3 PbS2 + BaS -> S + BaS3 + 3 PbS   -57 ± 40 kJ/mol
Sc2S3 + In2S3: no products of lower energy found
Lu2O3 + Pm: no products of lower energy found
SnF2 + Cu: no products of lower energy found

* * *

Sc2S3 + GeS2: no products of lower energy found
5 PbTe + 3 U → 5 Pb + U3Te5   -528 ± 50 kJ/mol

* * *

HfTe2 + Cs2Te: no products of lower energy found
RbBr + Lu: no products of lower energy found
P3N5 + SmN: no products of lower energy found
3 ZnO + 2 Sm -> 3 Zn + Sm2O3   -761 ± 15 kJ/mol
LuCl3 + BeCl2: no products of lower energy found
22 HoCl3 + 22 Y -> 7 Ho + 3 Ho5Cl11 + 11 Y2Cl3   -1412 ± 80 kJ/mol
2 PBr3 + 3 Sr -> 2 P + 3 SrBr2   -1814 ± 20 kJ/mol
PrCl3 + 3 Li -> Pr + 3 LiCl   -189 ± 13 kJ/mol
PbO + CuO: no products of lower energy found
Mn3N2 + 2 Er -> 3 Mn + 2 ErN   -584 ± 60 kJ/mol